# Crystal structures (computed, machine-learned potential, ±0.05 eV per atom)

Li2Pr2Ge3
Space group Cmcm (No. 63), 28 atoms in the conventional cell
Cell: a = 4.411 Å, b = 18.653 Å, c = 6.889 Å
Li ×8 at 0.0000 0.6901 0.4378; neighbours 4 Ge at 2.56–2.73 Å, 1 Li at 2.59 Å, 5 Pr at 3.10–3.64 Å
Pr ×4 at 0.0000 0.9485 0.7500; neighbours 9 Ge at 3.11–3.30 Å, 4 Li at 3.64 Å, 7 Pr at 3.92–4.41 Å
Pr ×4 at 0.5000 0.6586 0.7500; neighbours 6 Li at 3.10–3.14 Å, 8 Ge at 3.12–3.63 Å, 5 Pr at 3.92–4.41 Å
Ge ×8 at 0.0000 0.5617 0.9321; neighbours 2 Ge at 2.48–2.51 Å, 1 Li at 2.56 Å, 6 Pr at 3.11–3.30 Å
Ge ×4 at 0.0000 0.7801 0.7500; neighbours 6 Li at 2.62–2.73 Å, 5 Pr at 3.14–3.63 Å
Volume 141.7 Å³ per formula unit, formation energy -5.51 eV per formula unit

CoBi6P2O14F2
Space group C2/c (No. 15), 100 atoms in the conventional cell
Cell: a = 16.603 Å, b = 5.516 Å, c = 16.852 Å, β = 108.36 °
Co ×4 at 0.5000 0.5000 0.0000; neighbours 6 O at 1.95–2.22 Å
Bi ×8 at 0.6040 0.5712 0.3226; neighbours 4 O at 2.15–2.29 Å
Bi ×8 at 0.2017 0.0578 0.1684; neighbours 6 O at 2.12–2.66 Å
Bi ×8 at 0.4374 0.1058 0.3318; neighbours 7 O at 2.18–2.89 Å
P ×8 at 0.3744 0.0145 0.0018; neighbours 3 O at 1.50–1.52 Å, 1 F at 1.58 Å
O ×8 at 0.0676 0.9684 0.1171; neighbours 1 Co at 1.95 Å, 2 Bi at 2.18 Å
O ×4 at 0.5000 0.7900 0.2500; neighbours 4 Bi at 2.15–2.63 Å
O ×4 at 0.5000 0.3091 0.2500; neighbours 4 Bi at 2.27–2.29 Å
O ×8 at 0.5883 0.2558 0.4626; neighbours 1 P at 1.51 Å, 1 Co at 2.22 Å, 1 Bi at 2.89 Å
O ×8 at 0.4330 0.8039 0.0346; neighbours 1 P at 1.50 Å, 1 Co at 2.19 Å
O ×8 at 0.1683 0.4855 0.0925; neighbours 1 P at 1.52 Å, 2 Bi at 2.56–2.66 Å
O ×8 at 0.3301 0.7916 0.2460; neighbours 4 Bi at 2.12–2.58 Å
O ×8 at 0.1664 0.8013 0.2577; neighbours 4 Bi at 2.18–2.54 Å
F ×8 at 0.7014 0.9751 0.4612; neighbours 1 P at 1.58 Å
Volume 366.2 Å³ per formula unit, formation energy -43.13 eV per formula unit